# Crystal structures (calculated, from a machine-learned potential, ±0.04 eV/atom)

K6U4O15
Space group C222 (No. 21), 150 atoms in the conventional cell
Cell: a = 8.691 Å, b = 12.323 Å, c = 24.456 Å
K ×4 at 0.5000 0.7510 0.5000
K ×4 at 0.5000 0.5000 0.3831
K ×4 at 0.7500 0.7500 0.3708
K ×8 at 0.5160 0.2572 0.2433
K ×4 at 0.5000 0.0000 0.1177
K ×4 at 0.5000 0.0000 0.3806
K ×4 at 0.5000 0.7586 0.0000
K ×4 at 0.5000 0.5000 0.8718
U ×8 at 0.2439 0.9986 0.2497
U ×4 at 0.2525 0.0000 0.5000
U ×4 at 0.7500 0.2500 0.3736
U ×4 at 0.7508 0.0000 0.0000
U ×4 at 0.7500 0.7500 0.1243
O ×8 at 0.7487 0.8918 0.4459
O ×8 at 0.7324 0.8744 0.5652
O ×2 at 0.5000 0.5000 0.5000
O ×8 at 0.3111 0.1029 0.2996
O ×8 at 0.2298 0.8952 0.1946
O ×8 at 0.2885 0.8761 0.3057
O ×8 at 0.7643 0.1030 0.0542
O ×8 at 0.5388 0.2763 0.3702
O ×2 at 0.5000 0.0000 0.5000
O ×8 at 0.7887 0.8766 0.0594
O ×8 at 0.7699 0.8780 0.1887
O ×8 at 0.5414 0.7765 0.1240
O ×4 at 0.5000 0.5000 0.2665
O ×2 at 0.5000 0.0000 0.0000
Volume 436.6 Å³ per formula unit, formation energy -2.855 eV/atom

---

K2U7O22
Space group Pbam (No. 55), 62 atoms in the conventional cell
Cell: a = 6.928 Å, b = 19.546 Å, c = 7.223 Å
K ×4 at 0.8126 0.6868 0.0000
U ×2 at 0.0000 0.0000 0.5000
U ×4 at 0.0214 0.7834 0.5000
U ×4 at 0.0519 0.5966 0.5000
U ×4 at 0.7719 0.9558 0.0000
O ×4 at 0.0000 0.0000 0.1935
O ×8 at 0.0229 0.7803 0.2494
O ×8 at 0.0791 0.5928 0.2399
O ×4 at 0.6924 0.0133 0.5000
O ×4 at 0.9304 0.9060 0.5000
O ×4 at 0.7042 0.8073 0.5000
O ×4 at 0.8350 0.6739 0.5000
O ×4 at 0.8921 0.8759 0.0000
O ×4 at 0.8352 0.5392 0.0000
Volume 489.0 Å³ per formula unit, formation energy -3.178 eV/atom

---

K2U2O7
Space group P-1 (No. 2), 22 atoms in the conventional cell
Cell: a = 6.892 Å, b = 6.987 Å, c = 7.930 Å, α = 73.55 °, β = 89.87 °, γ = 80.46 °
K ×2 at 0.7592 0.4865 0.3748
K ×2 at 0.7376 0.4876 0.8826
U ×2 at 0.9672 0.9936 0.7526
U ×1 at 0.5000 0.0000 0.0000
U ×1 at 0.5000 0.0000 0.5000
O ×2 at 0.9308 0.2727 0.6840
O ×2 at 0.8115 0.0187 0.4471
O ×2 at 0.9894 0.2854 0.1774
O ×2 at 0.8102 0.0211 0.0415
O ×2 at 0.4406 0.2831 0.9164
O ×2 at 0.6319 0.9817 0.7549
O ×2 at 0.4449 0.2825 0.4416
Volume 180.4 Å³ per formula unit, formation energy -3.091 eV/atom

---

KVUO6
Space group P2_1/c (No. 14), 36 atoms in the conventional cell
Cell: a = 6.977 Å, b = 8.244 Å, c = 10.462 Å, β = 103.79 °
K ×4 at 0.5048 0.6815 0.3120
U ×4 at 0.9969 0.4812 0.1826
V ×4 at 0.1208 0.6449 0.4840
O ×4 at 0.7409 0.5388 0.1587
O ×4 at 0.2545 0.4248 0.2101
O ×4 at 0.3520 0.6204 0.5532
O ×4 at 0.1028 0.7092 0.3133
O ×4 at 0.0539 0.8457 0.5200
O ×4 at 0.0249 0.4415 0.4021
Volume 146.1 Å³ per formula unit, formation energy -2.855 eV/atom

# Crystal structure (±0.7 kcal/mol per atom)

### KV13O20
Space group P-1 (No. 2), 68 atoms in the conventional cell
Cell: a = 7.436 Å, b = 8.376 Å, c = 12.467 Å, α = 87.03 °, β = 75.14 °, γ = 87.30 °
K ×2 at 0.9985 0.7979 0.1903; neighbours 10 O at 2.62–3.23 Å
V ×2 at 0.7951 0.8571 0.9685; neighbours 5 O at 1.94–2.00 Å, 1 V at 2.60 Å
V ×2 at 0.8122 0.8252 0.6659; neighbours 6 O at 1.91–2.11 Å
V ×2 at 0.8204 0.6021 0.8538; neighbours 6 O at 1.93–2.13 Å, 1 V at 2.60 Å
V ×2 at 0.4588 0.9183 0.8963; neighbours 6 O at 1.91–2.11 Å, 1 V at 2.86 Å
V ×2 at 0.5507 0.6869 0.5035; neighbours 6 O at 1.86–2.21 Å
V ×2 at 0.5415 0.8767 0.2948; neighbours 6 O at 1.92–2.11 Å, 1 V at 2.86 Å
V ×2 at 0.5442 0.4842 0.7038; neighbours 6 O at 1.88–2.14 Å
V ×2 at 0.5470 0.2805 0.8990; neighbours 6 O at 1.92–2.10 Å
V ×2 at 0.8016 0.2550 0.5734; neighbours 5 O at 1.93–2.08 Å, 1 V at 2.62 Å
V ×2 at 0.8031 0.4622 0.3647; neighbours 5 O at 1.91–2.05 Å, 1 V at 2.64 Å
V ×2 at 0.1802 0.7975 0.7489; neighbours 6 O at 1.87–2.22 Å, 1 V at 2.64 Å
V ×2 at 0.1817 0.9947 0.5474; neighbours 6 O at 1.89–2.17 Å, 1 V at 2.62 Å
V ×2 at 0.1868 0.5730 0.9352; neighbours 6 O at 1.94–2.12 Å
O ×2 at 0.9126 0.8386 0.8061; neighbours 4 V at 1.95–2.13 Å, 1 K at 3.15 Å
O ×2 at 0.6019 0.7284 0.9412; neighbours 4 V at 1.94–2.02 Å
O ×2 at 0.5868 0.9330 0.7426; neighbours 3 V at 1.91 Å
O ×2 at 0.7465 0.3960 0.9258; neighbours 3 V at 1.92–1.95 Å, 1 K at 2.62 Å
O ×2 at 0.7520 0.7958 0.5222; neighbours 3 V at 1.86–1.98 Å
O ×2 at 0.7551 0.5989 0.7135; neighbours 3 V at 1.91–1.99 Å
O ×2 at 0.2504 0.8000 0.8821; neighbours 3 V at 1.87–2.02 Å
O ×2 at 0.2513 0.0118 0.6816; neighbours 3 V at 1.89–1.98 Å, 1 K at 2.65 Å
O ×2 at 0.3967 0.8684 0.4564; neighbours 4 V at 1.96–2.03 Å
O ×2 at 0.4153 0.4667 0.8548; neighbours 3 V at 1.88–1.94 Å
O ×2 at 0.3941 0.6709 0.6559; neighbours 4 V at 1.96–2.03 Å
O ×2 at 0.6663 0.2671 0.7282; neighbours 4 V at 1.94–2.09 Å, 1 K at 2.94 Å
O ×2 at 0.6613 0.8626 0.1266; neighbours 4 V at 1.97–2.10 Å, 1 K at 2.84 Å
O ×2 at 0.6513 0.6553 0.3420; neighbours 4 V at 1.98–2.11 Å, 1 K at 3.04 Å
O ×2 at 0.6574 0.0579 0.9388; neighbours 4 V at 2.00–2.11 Å, 1 K at 2.93 Å
O ×2 at 0.6680 0.4575 0.5302; neighbours 5 V at 2.04–2.21 Å
O ×2 at 0.9107 0.4449 0.2089; neighbours 4 V at 1.91–2.17 Å, 1 K at 3.04 Å
O ×2 at 0.9185 0.6463 0.9913; neighbours 4 V at 1.99–2.10 Å, 1 K at 3.05 Å
O ×2 at 0.9149 0.0482 0.5972; neighbours 4 V at 1.93–2.16 Å, 1 K at 3.23 Å
O ×2 at 0.9137 0.2451 0.4026; neighbours 5 V at 2.04–2.22 Å
Volume 374.5 Å³ per formula unit, formation energy -1899 kcal/mol